Polymorphs of MnP4O12 (computed, machine-learned potential, ±11 kJ/mol)

A) P2_1/c, 199.0 Å³ per formula unit, relative energy 8.5 kJ/mol
   Mn: 6 O at 1.85–1.88 Å
   P: 4 O at 1.45–1.61 Å
   O: 1 to 2 P at 1.45–1.61 Å, 0 to 1 Mn at 1.85–1.88 Å
B) C2/c, 194.4 Å³ per formula unit, relative energy 44.8 kJ/mol
   Mn: 6 O at 1.87–1.90 Å
   P: 4 O at 1.43–1.63 Å
   O: 1 to 2 P at 1.43–1.63 Å, 0 to 1 Mn at 1.87–1.90 Å
C) C2/c, 202.9 Å³ per formula unit, relative energy 13.8 kJ/mol
   Mn: 6 O at 1.83–1.90 Å
   P: 4 O at 1.44–1.61 Å
   O: 1 to 2 P at 1.44–1.61 Å, 0 to 1 Mn at 1.83–1.90 Å
D) Pbcn, 218.3 Å³ per formula unit, relative energy 0.0 kJ/mol
   Mn: 6 O at 1.84–1.89 Å
   P: 4 O at 1.44–1.62 Å
   O: 1 to 2 P at 1.44–1.62 Å, 0 to 1 Mn at 1.84–1.89 Å
E) P-1, 207.6 Å³ per formula unit, relative energy 67.9 kJ/mol
   Mn: 6 O at 1.87–2.10 Å
   P: 4 O at 1.44–1.63 Å
   O: 1 to 2 P at 1.44–1.63 Å, 0 to 1 Mn at 1.87–2.10 Å
F) C2/m, 254.2 Å³ per formula unit, relative energy 59.5 kJ/mol
   Mn: 6 O at 1.84–1.91 Å
   P: 4 O at 1.44–1.65 Å
   O: 1 to 2 P at 1.44–1.65 Å, 0 to 1 Mn at 1.84–1.91 Å
G) P2_1, 229.3 Å³ per formula unit, relative energy 16.5 kJ/mol
   Mn: 6 O at 1.84–1.90 Å
   P: 4 O at 1.44–1.64 Å
   O: 1 to 2 P at 1.44–1.64 Å, 0 to 1 Mn at 1.84–1.90 Å

Polymorphs of MnPd2Al (±3 kJ/mol)

a) P4/mmm, 57.9 Å³ per formula unit, relative energy 0.1 kJ/mol; a = 2.984 Å, c = 6.503 Å
   Mn (0.000, 0.000, 0.500): 8 Pd at 2.74 Å, 4 Mn at 2.98 Å, 2 Al at 3.25 Å
   Al (0.000, 0.000, 0.000): 8 Pd at 2.59 Å, 4 Al at 2.98 Å, 2 Mn at 3.25 Å
   Pd (0.500, 0.500, 0.231): 4 Al at 2.59 Å, 4 Mn at 2.74 Å, 5 Pd at 2.98–3.01 Å

b) Fm-3m, 57.6 Å³ per formula unit, relative energy 0.0 kJ/mol; a = 6.130 Å
   Mn (0.000, 0.000, 0.000): 8 Pd at 2.65 Å, 6 Al at 3.07 Å
   Al (0.000, 0.000, 0.500): 8 Pd at 2.65 Å, 6 Mn at 3.07 Å
   Pd (0.250, 0.250, 0.750): 4 Al at 2.65 Å, 4 Mn at 2.65 Å, 6 Pd at 3.07 Å

Polymorphs of MnPd2Au

a) I4/mmm, 60.8 Å³ per formula unit, energy above the lowest 0.0 kJ/mol
   Mn: 8 Pd at 2.75 Å, 4 Au at 2.84 Å
   Pd: 4 Mn at 2.75 Å, 4 Au at 2.75 Å, 4 Pd at 2.84 Å
   Au: 8 Pd at 2.75 Å, 4 Mn at 2.84 Å

b) Fm-3m, 61.3 Å³ per formula unit, energy above the lowest 10.6 kJ/mol
   Mn: 8 Pd at 2.71 Å, 6 Au at 3.13 Å
   Pd: 4 Au at 2.71 Å, 4 Mn at 2.71 Å, 6 Pd at 3.13 Å
   Au: 8 Pd at 2.71 Å, 6 Mn at 3.13 Å